# Polymorphs of K3VO4 (computed, ±1.2 kcal/mol)

1) I-42m, 159.1 Å³ per formula unit, energy above the lowest 10.6 kcal/mol; a = 5.583 Å, c = 10.206 Å
   K (0.000, 0.000, 0.500): 4 O at 2.71 Å
   K (0.000, 0.500, 0.750): 4 O at 2.59 Å
   V (0.000, 0.000, 0.000): 4 O at 1.72 Å
   O (0.320, 0.320, 0.596): 1 V at 1.72 Å, 3 K at 2.59–2.71 Å
2) P2_13, 139.1 Å³ per formula unit, energy above the lowest 0.0 kcal/mol; a = 8.225 Å
   K (0.463, 0.537, 0.037): 7 O at 2.58–2.78 Å
   K (0.512, 0.988, 0.012): 9 O at 2.69–3.46 Å
   K (0.214, 0.786, 0.286): 6 O at 2.66–3.22 Å
   V (0.736, 0.764, 0.236): 4 O at 1.70–1.72 Å
   O (0.535, 0.746, 0.291): 1 V at 1.72 Å, 5 K at 2.66–3.05 Å
   O (0.356, 0.856, 0.644): 1 V at 1.70 Å, 7 K at 2.58–3.46 Å

# Polymorphs of K3W (±0.6 kcal/mol)

a) Fm-3m, 180.2 Å³ per formula unit, relative energy 0.0 kcal/mol; a = 8.966 Å
   K (0.250, 0.250, 0.750): 10 K at 3.88–4.48 Å, 4 W at 3.88 Å
   K (0.000, 0.000, 0.000): 8 K at 3.88 Å, 6 W at 4.48 Å
   W (0.500, 0.000, 0.000): 14 K at 3.88–4.48 Å
b) I4/mmm, 180.3 Å³ per formula unit, relative energy 0.0 kcal/mol; a = 6.243 Å, c = 9.256 Å
   K (0.500, 0.000, 0.750): 4 W at 3.89 Å, 10 K at 3.89–4.63 Å
   K (0.500, 0.500, 0.000): 8 K at 3.89 Å, 4 W at 4.41 Å
   W (0.000, 0.000, 0.000): 12 K at 3.89–4.41 Å

# Polymorphs of K3Y (±3 kJ/mol)

1) I4/mmm, 219.8 Å³ per formula unit, energy above the lowest 88.9 kJ/mol; a = 5.923 Å, c = 12.533 Å
   K (0.500, 0.000, 0.750): 8 K at 4.19–4.31 Å, 4 Y at 4.31 Å
   K (0.000, 0.000, 0.500): 4 Y at 4.19 Å, 8 K at 4.31 Å
   Y (0.000, 0.000, 0.000): 12 K at 4.19–4.31 Å

2) P1, 218.9 Å³ per formula unit, energy above the lowest 0.0 kJ/mol; a = 3.964 Å, b = 10.158 Å, c = 10.920 Å, α = 95.3 °, β = 90.0 °, γ = 90.0 °
   K (0.253, 0.920, 0.346): 9 K at 3.96–5.02 Å, 3 Y at 4.36–4.59 Å
   K (0.250, 0.820, 0.887): 10 K at 3.96–5.02 Å, 2 Y at 4.40 Å
   K (0.252, 0.422, 0.814): 9 K at 3.96–4.72 Å, 3 Y at 4.04–4.17 Å
   K (0.751, 0.081, 0.655): 9 K at 3.96–5.00 Å, 3 Y at 4.36–4.61 Å
   K (0.739, 0.180, 0.112): 10 K at 3.96–5.00 Å, 2 Y at 4.39–4.42 Å
   K (0.757, 0.578, 0.186): 9 K at 3.96–4.71 Å, 3 Y at 4.03–4.18 Å
   Y (0.750, 0.630, 0.557): 4 Y at 3.45–3.96 Å, 8 K at 4.03–4.61 Å
   Y (0.249, 0.369, 0.443): 4 Y at 3.45–3.96 Å, 8 K at 4.04–4.59 Å

3) Fm-3m, 222.9 Å³ per formula unit, energy above the lowest 92.4 kJ/mol; a = 9.625 Å
   K (0.750, 0.750, 0.250): 4 Y at 4.17 Å, 10 K at 4.17–4.81 Å
   K (0.000, 0.000, 0.500): 8 K at 4.17 Å, 6 Y at 4.81 Å
   Y (0.000, 0.000, 0.000): 14 K at 4.17–4.81 Å